Relaxed crystal structure (computed, from a machine-learned potential, ±0.03 eV per atom)

CdPbS2
Space group R-3m (No. 166), 12 atoms in the conventional cell
Cell: a = 3.992 Å, c = 19.613 Å
Cd ×3 at 0.3333 0.6667 0.6667; neighbours 6 S at 2.73 Å
Pb ×3 at 0.6667 0.3333 0.8333; neighbours 6 S at 2.93 Å
S ×6 at 0.0000 0.0000 0.7410; neighbours 3 Cd at 2.73 Å, 3 Pb at 2.93 Å
Volume 90.2 Å³ per formula unit, formation energy -2.39 eV per formula unit
Same arrangement of atoms: YbTmSe2, LiCoO2, LiScS2, SmGdSe2